# Crystal structures (calculated, from a machine-learned potential, ±0.05 eV per atom)

### PbHf6O18
Space group P1 (No. 1), 25 atoms in the conventional cell
Cell: a = 6.922 Å, b = 7.078 Å, c = 8.870 Å, α = 75.29 °, β = 73.16 °, γ = 69.34 °
Hf ×1; neighbours 6 O at 1.96–2.22 Å
Hf ×1; neighbours 6 O at 1.98–2.18 Å
Hf ×1; neighbours 6 O at 1.95–2.22 Å
Hf ×1; neighbours 6 O at 1.94–2.14 Å
Hf ×1; neighbours 6 O at 1.94–2.26 Å
Hf ×1; neighbours 6 O at 1.94–2.19 Å
Pb ×1; neighbours 8 O at 2.14–3.03 Å
O ×1; neighbours 2 Hf at 2.09 Å
O ×1; neighbours 2 Hf at 2.13 Å, 1 Pb at 2.14 Å
O ×1; neighbours 2 Hf at 2.13–2.18 Å, 1 Pb at 2.45 Å
O ×1; neighbours 2 Hf at 2.14–2.22 Å, 1 Pb at 2.21 Å
O ×1; neighbours 2 Hf at 1.94–1.98 Å
O ×1; neighbours 2 Hf at 1.94 Å
O ×1; neighbours 2 Hf at 2.07–2.10 Å
O ×1; neighbours 2 Hf at 1.95 Å
O ×1; neighbours 2 Hf at 2.06 Å, 1 Pb at 2.15 Å
O ×1; neighbours 2 Hf at 2.04–2.10 Å
O ×1; neighbours 2 Hf at 2.05–2.10 Å, 1 Pb at 2.22 Å
O ×1; neighbours 2 Hf at 2.15–2.22 Å, 1 Pb at 3.03 Å
O ×1; neighbours 2 Hf at 2.00 Å
O ×1; neighbours 2 Hf at 2.10–2.26 Å, 1 Pb at 2.18 Å
O ×1; neighbours 2 Hf at 2.17 Å, 1 Pb at 2.37 Å
O ×1; neighbours 2 Hf at 1.94 Å
O ×1; neighbours 2 Hf at 2.09–2.13 Å
O ×1; neighbours 2 Hf at 2.10–2.19 Å
Volume 383.6 Å³ per formula unit, formation energy -56.17 eV per formula unit

---

### K3Sm
Space group P6_3/mmc (No. 194), 8 atoms in the conventional cell
Cell: a = 9.019 Å, c = 7.413 Å
K ×6; neighbours 8 K at 4.47–4.55 Å, 4 Sm at 4.51 Å
Sm ×2; neighbours 12 K at 4.51 Å
Volume 261.1 Å³ per formula unit, formation energy 0.85 eV per formula unit

---

### AgCuPO4
Space group Pbca (No. 61), 56 atoms in the conventional cell
Cell: a = 5.674 Å, b = 7.486 Å, c = 15.661 Å
Cu ×8; neighbours 5 O at 1.91–2.13 Å
Ag ×8; neighbours 5 O at 2.32–2.67 Å
P ×8; neighbours 4 O at 1.52–1.56 Å
O ×8; neighbours 1 P at 1.56 Å, 2 Cu at 1.98–2.07 Å, 1 Ag at 2.67 Å
O ×8; neighbours 1 P at 1.55 Å, 2 Cu at 1.94–2.13 Å
O ×8; neighbours 1 P at 1.54 Å, 1 Cu at 1.91 Å, 1 Ag at 2.44 Å
O ×8; neighbours 1 P at 1.52 Å, 3 Ag at 2.32–2.53 Å
Volume 83.2 Å³ per formula unit, formation energy -11.31 eV per formula unit

---

### KNaS
Space group Pnma (No. 62), 12 atoms in the conventional cell
Cell: a = 7.723 Å, b = 4.604 Å, c = 8.247 Å
K ×4; neighbours 6 S at 3.17–3.89 Å
Na ×4; neighbours 4 S at 2.80–2.84 Å
S ×4; neighbours 4 Na at 2.80–2.84 Å, 6 K at 3.17–3.89 Å
Volume 73.3 Å³ per formula unit, formation energy -3.89 eV per formula unit